# Crystal structure (calculated, machine-learned potential, ±0.03 eV/atom)

CrFeO3
Space group P1 (No. 1), 80 atoms in the conventional cell
Cell: a = 9.022 Å, b = 9.542 Å, c = 10.405 Å, α = 87.29 °, β = 87.22 °, γ = 83.62 °
Cr: neighbours 5 to 6 O at 1.66–2.27 Å, 0 to 1 Fe at 2.61–2.64 Å
Fe: neighbours 4 to 7 O at 1.83–2.51 Å, 0 to 1 Cr at 2.61–2.64 Å, 0 to 1 Fe at 2.46–2.65 Å
O: neighbours 0 to 3 Cr at 1.66–2.27 Å, 0 to 4 Fe at 1.83–2.51 Å
Volume 55.5 Å³ per formula unit, formation energy -1.699 eV/atom